Lowest-energy products of mixtures of solids, 0 K (computed, machine-learned potential)

3 Na2O + 2 La ⟶ 6 Na + La2O3
Formation energies (kcal/mol): Na2O -99; La 0; Na 0; La2O3 -428.
ΔE = 6×(0) + 1×(-428) − 3×(-99) − 2×(0) = -131 ± 5 kcal/mol

ThO2 + Hf: no products of lower energy found

2 K2O + Ce ⟶ 4 K + CeO2
Formation energies (kcal/mol): K2O -84; Ce 0; K 0; CeO2 -264.
ΔE = 4×(0) + 1×(-264) − 2×(-84) − 1×(0) = -96 ± 3 kcal/mol

GaBr3 + Ru: no products of lower energy found

Polymorphs of Na3PO4 (±1.2 kcal/mol)

a) Pmn2_1, 107.5 Å³ per formula unit, relative energy 1.3 kcal/mol; a = 6.791 Å, b = 5.856 Å, c = 5.408 Å
   Na: 4 O at 2.21–2.37 Å
   P: 4 O at 1.54 Å
   O: 1 P at 1.54 Å, 3 Na at 2.21–2.37 Å
b) P-42_1c, 97.1 Å³ per formula unit, relative energy 0.0 kcal/mol; a = 10.766 Å, c = 6.703 Å
   Na: 4 to 7 O at 2.21–2.73 Å
   P: 4 O at 1.53–1.55 Å
   O: 1 P at 1.53–1.55 Å, 4 to 5 Na at 2.21–2.73 Å
c) P1, 103.7 Å³ per formula unit, relative energy 7.3 kcal/mol; a = 5.116 Å, b = 5.137 Å, c = 5.188 Å, α = 114.8 °, β = 99.6 °, γ = 113.6 °
   Na: 4 O at 2.24–2.46 Å
   P: 4 O at 1.54 Å
   O: 1 P at 1.54 Å, 3 Na at 2.24–2.46 Å

Crystal structures (±0.05 eV per atom)

Na2Sr3P4
Space group P2_1/c (No. 14), 36 atoms in the conventional cell
Cell: a = 7.946 Å, b = 7.281 Å, c = 17.092 Å, β = 117.68 °
Na ×4 at 0.2624 0.6378 0.7504; neighbours 5 P at 2.89–3.27 Å, 6 Sr at 3.36–3.59 Å, 2 Na at 3.40–3.52 Å
Na ×4 at 0.8014 0.8138 0.6229; neighbours 6 P at 2.93–3.14 Å, 2 Na at 3.40–3.52 Å, 8 Sr at 3.75–4.25 Å
Sr ×4 at 0.2951 0.9658 0.6015; neighbours 6 P at 3.08–3.16 Å, 5 Na at 3.47–4.25 Å, 6 Sr at 3.76–4.50 Å
Sr ×4 at 0.4117 0.0339 0.1010; neighbours 6 P at 3.11–3.15 Å, 4 Na at 3.51–3.96 Å, 7 Sr at 3.76–4.50 Å
Sr ×4 at 0.9428 0.1826 0.1291; neighbours 6 P at 2.97–3.09 Å, 5 Na at 3.36–3.82 Å, 5 Sr at 3.95–4.16 Å
P ×4 at 0.0078 0.6380 0.5353; neighbours 1 P at 2.32 Å, 2 Na at 2.98–3.27 Å, 5 Sr at 3.01–3.15 Å
P ×4 at 0.5660 0.3650 0.0356; neighbours 1 P at 2.29 Å, 3 Na at 2.93–3.26 Å, 4 Sr at 2.97–3.14 Å
P ×4 at 0.8264 0.5222 0.7482; neighbours 1 P at 2.28 Å, 3 Na at 2.89–3.14 Å, 4 Sr at 2.97–3.16 Å
P ×4 at 0.6296 0.7469 0.7513; neighbours 1 P at 2.28 Å, 3 Na at 2.98–3.11 Å, 5 Sr at 3.08–3.14 Å
Volume 218.9 Å³ per formula unit, formation energy -8.70 eV per formula unit

Na5SrTaP4
Space group Cc (No. 9), 44 atoms in the conventional cell
Cell: a = 9.253 Å, b = 16.008 Å, c = 7.315 Å, β = 90.28 °
Na ×4 at 0.0064 0.4667 0.6139; neighbours 5 P at 3.02–3.32 Å, 2 Ta at 3.28–3.53 Å, 7 Na at 3.28–3.81 Å, 1 Sr at 3.77 Å
Na ×4 at 0.2025 0.2683 0.6135; neighbours 5 P at 2.96–3.31 Å, 2 Ta at 3.30–3.59 Å, 5 Na at 3.30–3.75 Å, 3 Sr at 3.75–3.84 Å
Na ×4 at 0.9943 0.8613 0.7771; neighbours 4 P at 2.85–3.10 Å, 4 Na at 3.30–3.95 Å, 2 Sr at 3.44–3.65 Å, 1 Ta at 3.74 Å
Na ×4 at 0.2785 0.5687 0.7975; neighbours 4 P at 2.83–3.02 Å, 5 Na at 3.28–4.08 Å, 1 Sr at 3.43 Å, 1 Ta at 3.72 Å
Na ×4 at 0.7184 0.5709 0.7684; neighbours 4 P at 2.87–3.09 Å, 5 Na at 3.34–4.08 Å, 1 Ta at 3.57 Å, 1 Sr at 3.69 Å
Sr ×4 at 0.7977 0.2647 0.6084; neighbours 6 P at 3.00–3.52 Å, 2 Ta at 3.30–3.59 Å, 8 Na at 3.43–3.84 Å
Ta ×4 at 0.9968 0.6647 0.5010; neighbours 4 P at 2.38–2.42 Å, 7 Na at 3.28–3.74 Å, 2 Sr at 3.30–3.59 Å
P ×4 at 0.0023 0.1924 0.8956; neighbours 1 Ta at 2.42 Å, 5 Na at 2.92–3.27 Å, 2 Sr at 3.05–3.21 Å
P ×4 at 0.7868 0.4043 0.8899; neighbours 1 Ta at 2.38 Å, 6 Na at 2.87–3.32 Å, 1 Sr at 3.04 Å
P ×4 at 0.2133 0.4031 0.9048; neighbours 1 Ta at 2.39 Å, 6 Na at 2.83–3.22 Å, 1 Sr at 3.17 Å
P ×4 at 0.0030 0.6689 0.8269; neighbours 1 Ta at 2.38 Å, 5 Na at 2.96–3.10 Å, 2 Sr at 3.00–3.52 Å
Volume 270.9 Å³ per formula unit, formation energy -7.86 eV per formula unit

Na4Sr2TiP4
Space group Cc (No. 9), 44 atoms in the conventional cell
Cell: a = 9.270 Å, b = 16.158 Å, c = 7.359 Å, β = 90.51 °
Na ×4 at 0.7040 0.7672 0.6130; neighbours 5 P at 3.03–3.35 Å, 2 Ti at 3.25–3.62 Å, 4 Na at 3.30–3.76 Å, 4 Sr at 3.77–3.83 Å
Na ×4 at 0.3012 0.5682 0.7956; neighbours 4 P at 2.85–3.19 Å, 3 Sr at 3.41–3.67 Å, 4 Na at 3.66–4.11 Å, 1 Ti at 3.91 Å
Na ×4 at 0.7023 0.5738 0.7639; neighbours 4 P at 2.86–3.16 Å, 3 Na at 3.32–3.95 Å, 3 Sr at 3.46–3.86 Å, 1 Ti at 3.67 Å
Na ×4 at 0.9940 0.8606 0.7765; neighbours 4 P at 2.88–3.21 Å, 5 Na at 3.30–4.11 Å, 2 Sr at 3.44–3.66 Å, 1 Ti at 3.72 Å
Sr ×4 at 0.2941 0.7617 0.6096; neighbours 6 P at 3.06–3.54 Å, 2 Ti at 3.26–3.60 Å, 7 Na at 3.41–3.83 Å, 1 Sr at 3.92 Å
Sr ×4 at 0.5060 0.9717 0.6129; neighbours 6 P at 3.04–3.48 Å, 2 Ti at 3.28–3.64 Å, 5 Na at 3.42–3.86 Å, 3 Sr at 3.79–3.92 Å
Ti ×4 at 0.9945 0.6679 0.5009; neighbours 4 P at 2.37–2.43 Å, 5 Na at 3.25–3.91 Å, 4 Sr at 3.26–3.64 Å
P ×4 at 0.0010 0.6636 0.8263; neighbours 1 Ti at 2.40 Å, 4 Na at 3.03–3.21 Å, 4 Sr at 3.04–3.54 Å
P ×4 at 0.2890 0.9059 0.8874; neighbours 1 Ti at 2.39 Å, 4 Na at 2.91–3.35 Å, 3 Sr at 3.05–3.26 Å
P ×4 at 0.7113 0.9046 0.9059; neighbours 1 Ti at 2.43 Å, 4 Na at 2.88–3.09 Å, 3 Sr at 3.06–3.17 Å
P ×4 at 0.5021 0.6932 0.8984; neighbours 1 Ti at 2.37 Å, 5 Na at 2.85–3.26 Å, 2 Sr at 3.06–3.19 Å
Volume 275.6 Å³ per formula unit, formation energy -9.73 eV per formula unit

Na6WP4
Space group P6_3mc (No. 186), 22 atoms in the conventional cell
Cell: a = 9.081 Å, c = 7.115 Å
Na ×6 at 0.2947 0.1474 0.7851; neighbours 4 P at 2.86–2.94 Å, 6 Na at 3.28–4.01 Å, 1 W at 3.58 Å
Na ×6 at 0.4676 0.9352 0.6084; neighbours 5 P at 2.95–3.18 Å, 2 W at 3.23–3.47 Å, 8 Na at 3.28–3.70 Å
P ×6 at 0.6124 0.8062 0.8930; neighbours 1 W at 2.31 Å, 7 Na at 2.86–3.18 Å
P ×2 at 0.6667 0.3333 0.8197; neighbours 1 W at 2.30 Å, 6 Na at 2.94 Å
W ×2 at 0.3333 0.6667 0.9959; neighbours 4 P at 2.30 Å, 9 Na at 3.23–3.58 Å
Volume 254.0 Å³ per formula unit, formation energy -5.10 eV per formula unit

Distance from A to its nearest neighbours in Å of Na2XAP3O12, Cc

| A \ X | Al | Ga | In |
| --- | --- | --- | --- |
| Ti | 1.83 | 1.84 | 1.86 |
| Zr | 1.97 | 1.98 | 2.01 |
| Hf | 1.97 | 1.98 | 2.01 |